Crystal structure (calculated, ±0.05 eV per atom)

La3Cu3Bi4
Space group I-43d (No. 220), 40 atoms in the conventional cell
Cell: a = 9.973 Å
La ×12 at 0.7500 0.3750 0.5000; neighbours 4 Cu at 3.05 Å, 8 Bi at 3.42–3.48 Å, 8 La at 4.66 Å
Cu ×12 at 0.2500 0.3750 0.0000; neighbours 4 Bi at 2.78 Å, 4 La at 3.05 Å
Bi ×16 at 0.4194 0.5806 0.0806; neighbours 3 Cu at 2.78 Å, 6 La at 3.42–3.48 Å
Volume 248.0 Å³ per formula unit, formation energy −8.03 eV per formula unit
Same arrangement of atoms: Dy3Au3Sb4, Ho3Au3Sb4, Pr3Cu3Sb4, U3Pt3Sb4